## Crystal structures (computed, machine-learned potential, ±3 kJ/mol per atom)

Na10Ca2Si7Ge6S5O48
Space group P1 (No. 1), 234 atoms in the conventional cell
Cell: a = 8.769 Å, b = 14.772 Å, c = 22.216 Å, α = 88.67 °, β = 88.27 °, γ = 89.77 °
Na: neighbours 5 to 9 O at 2.17–3.04 Å
Ca: neighbours 6 to 8 O at 2.15–2.95 Å
Si: neighbours 4 O at 1.56–1.72 Å, 0 to 1 Ge at 2.53 Å
Ge: neighbours 4 to 6 O at 1.71–2.23 Å, 0 to 1 Si at 2.53 Å
S: neighbours 4 O at 1.43–1.58 Å
O: neighbours 0 to 1 S at 1.43–1.58 Å, 0 to 1 Ge at 1.71–2.23 Å, 0 to 4 Na at 2.17–3.04 Å, 0 to 1 Si at 1.56–1.72 Å, 0 to 1 Ca at 2.15–2.95 Å
Volume 958.6 Å³ per formula unit, formation energy -17311 kJ/mol

Na2CaSiGeS2O12
Space group Cc (No. 9), 228 atoms in the conventional cell
Cell: a = 15.341 Å, b = 8.860 Å, c = 21.755 Å, β = 96.49 °
Na ×4 at 0.8001 0.8080 0.2471; neighbours 7 O at 2.28–3.00 Å
Na ×4 at 0.4743 0.8649 0.5865; neighbours 6 O at 2.23–2.95 Å
Na ×4 at 0.5156 0.8219 0.9250; neighbours 7 O at 2.22–2.86 Å
Na ×4 at 0.4775 0.5391 0.5111; neighbours 6 O at 2.24–2.89 Å
Na ×4 at 0.6315 0.0147 0.8248; neighbours 7 O at 2.29–2.93 Å
Na ×4 at 0.3021 0.9989 0.1617; neighbours 6 O at 2.26–2.89 Å
Ca ×4 at 0.0369 0.0125 0.3686; neighbours 6 O at 2.22–2.64 Å
Ca ×4 at 0.6489 0.9891 0.6734; neighbours 7 O at 2.18–2.76 Å
Ca ×4 at 0.3237 0.9871 0.0008; neighbours 8 O at 2.28–2.90 Å
Si ×4 at 0.4886 0.2108 0.2627; neighbours 4 O at 1.58–1.74 Å
Si ×4 at 0.8060 0.1700 0.5899; neighbours 4 O at 1.57–1.70 Å
Si ×4 at 0.5128 0.1369 0.9377; neighbours 4 O at 1.57–1.74 Å
Ge ×4 at 0.9629 0.0109 0.6637; neighbours 5 O at 1.78–1.87 Å
Ge ×4 at 0.6985 0.0502 0.9940; neighbours 4 O at 1.69–1.79 Å
Ge ×4 at 0.3792 0.9564 0.3163; neighbours 4 O at 1.71–1.83 Å
S ×4 at 0.3560 0.6508 0.2521; neighbours 4 O at 1.43–1.52 Å
S ×4 at 0.6278 0.6406 0.2459; neighbours 4 O at 1.45–1.54 Å
S ×4 at 0.6609 0.6972 0.5883; neighbours 4 O at 1.43–1.57 Å
S ×4 at 0.4932 0.2278 0.5772; neighbours 4 O at 1.45–1.52 Å
S ×4 at 0.3284 0.6764 0.9092; neighbours 4 O at 1.44–1.58 Å
S ×4 at 0.2422 0.1692 0.8908; neighbours 4 O at 1.43–1.58 Å
O ×4 at 0.5118 0.2836 0.3290; neighbours 1 Si at 1.58 Å, 1 Ca at 2.22 Å, 1 Na at 2.28 Å
O ×4 at 0.4170 0.5977 0.3020; neighbours 1 S at 1.43 Å, 1 Ca at 2.33 Å
O ×4 at 0.6287 0.6359 0.3129; neighbours 1 S at 1.46 Å, 1 Ca at 2.24 Å
O ×4 at 0.4420 0.6733 0.7081; neighbours 1 Si at 1.67 Å, 1 Ge at 1.78 Å, 1 Na at 2.43 Å
O ×4 at 0.0593 0.9782 0.7222; neighbours 1 S at 1.54 Å, 1 Ge at 1.86 Å
O ×4 at 0.3859 0.3756 0.6900; neighbours 1 S at 1.49 Å, 1 Ge at 1.82 Å
O ×4 at 0.7098 0.7194 0.6483; neighbours 1 S at 1.44 Å, 1 Na at 2.40 Å, 1 Ca at 2.65 Å
O ×4 at 0.5458 0.0989 0.6011; neighbours 1 S at 1.46 Å, 1 Ca at 2.32 Å, 1 Na at 2.35 Å
O ×4 at 0.7563 0.1271 0.6468; neighbours 1 Si at 1.57 Å, 1 Ca at 2.18 Å, 1 Na at 2.28 Å
O ×4 at 0.6586 0.1402 0.0591; neighbours 1 S at 1.57 Å, 1 Ge at 1.79 Å, 1 Ca at 2.76 Å, 1 Na at 2.95 Å
O ×4 at 0.7507 0.8923 0.0225; neighbours 1 Ge at 1.69 Å, 1 Si at 1.70 Å
O ×4 at 0.5176 0.7194 0.0182; neighbours 1 S at 1.45 Å, 2 Na at 2.22–2.37 Å
O ×4 at 0.3598 0.8320 0.9100; neighbours 1 S at 1.46 Å, 1 Na at 2.38 Å, 1 Ca at 2.52 Å
O ×4 at 0.1808 0.0734 0.9200; neighbours 1 S at 1.47 Å, 2 Ca at 2.48–2.76 Å
O ×4 at 0.4644 0.0521 0.9874; neighbours 1 Si at 1.57 Å, 2 Na at 2.27–2.62 Å, 1 Ca at 2.28 Å
O ×4 at 0.7699 0.8614 0.3550; neighbours 1 S at 1.44 Å, 2 Na at 2.41–2.49 Å
O ×4 at 0.4727 0.9161 0.3646; neighbours 1 Si at 1.70 Å, 1 Ge at 1.72 Å, 2 Na at 2.71–2.75 Å
O ×4 at 0.2734 0.9364 0.3390; neighbours 1 S at 1.58 Å, 1 Ge at 1.76 Å
O ×4 at 0.8994 0.9303 0.4230; neighbours 1 S at 1.45 Å, 2 Na at 2.35–2.86 Å, 1 Ca at 2.64 Å
O ×4 at 0.5315 0.6893 0.4415; neighbours 1 Si at 1.57 Å, 1 Ca at 2.24 Å, 1 Na at 2.24 Å
O ×4 at 0.7030 0.1993 0.3618; neighbours 1 S at 1.43 Å, 1 Na at 2.29 Å
O ×4 at 0.5689 0.6654 0.5930; neighbours 1 S at 1.45 Å, 2 Na at 2.28–2.41 Å
O ×4 at 0.5158 0.3579 0.6214; neighbours 1 S at 1.52 Å, 1 Ge at 1.87 Å, 1 Na at 2.89 Å
O ×4 at 0.9014 0.0728 0.5942; neighbours 1 Si at 1.69 Å, 1 Ge at 1.78 Å, 2 Na at 2.28–2.83 Å
O ×4 at 0.5579 0.8956 0.7364; neighbours 1 Si at 1.58 Å, 1 Ca at 2.22 Å, 1 Na at 2.37 Å
O ×4 at 0.6035 0.2073 0.7250; neighbours 1 S at 1.46 Å, 1 Ca at 2.38 Å, 2 Na at 2.76–3.00 Å
O ×4 at 0.7690 0.9087 0.7522; neighbours 1 S at 1.44 Å, 1 Ca at 2.48 Å, 2 Na at 2.56–2.93 Å
O ×4 at 0.7744 0.1798 0.9668; neighbours 1 S at 1.58 Å, 1 Ge at 1.78 Å, 1 Ca at 2.90 Å
O ×4 at 0.3207 0.1973 0.9327; neighbours 1 S at 1.45 Å, 1 Ca at 2.38 Å
O ×4 at 0.6109 0.0384 0.9370; neighbours 1 Ge at 1.73 Å, 1 Si at 1.74 Å, 2 Na at 2.41–2.51 Å
O ×4 at 0.2006 0.9049 0.0484; neighbours 1 S at 1.43 Å, 1 Ca at 2.37 Å, 1 Na at 2.89 Å
O ×4 at 0.3286 0.1560 0.0806; neighbours 1 Si at 1.60 Å, 2 Na at 2.23–2.32 Å, 1 Ca at 2.29 Å
O ×4 at 0.3999 0.8099 0.0744; neighbours 1 S at 1.46 Å, 1 Ca at 2.44 Å
O ×4 at 0.3935 0.1077 0.2696; neighbours 1 Ge at 1.71 Å, 1 Si at 1.74 Å, 2 Na at 2.30–2.77 Å
O ×4 at 0.3572 0.8224 0.2524; neighbours 1 S at 1.52 Å, 1 Ge at 1.83 Å, 1 Na at 2.58 Å
O ×4 at 0.2106 0.0944 0.2261; neighbours 1 S at 1.45 Å, 2 Na at 2.26–2.35 Å
Volume 244.8 Å³ per formula unit, formation energy -4024 kJ/mol